# Polymorphs of TiTe (computed, ±0.3 kcal/mol)

a) P6_3/mmc, 43.3 Å³ per formula unit, relative energy 11.0 kcal/mol
   Ti: 6 Te at 2.82 Å, 6 Ti at 3.64 Å
   Te: 6 Ti at 2.82 Å

b) P6_3/mmc, 42.5 Å³ per formula unit, relative energy 0.0 kcal/mol
   Ti: 6 Te at 2.79 Å, 8 Ti at 3.56–3.71 Å
   Te: 6 Ti at 2.79 Å

* * *

# Polymorphs of TiV3O8 (±1.9 kcal/mol)

a) P1, 138.5 Å³ per formula unit, relative energy 0.3 kcal/mol; a = 3.731 Å, b = 7.623 Å, c = 10.203 Å, α = 90.4 °, β = 100.1 °, γ = 103.9 °
   Ti: 6 O at 1.71–2.28 Å
   V: 6 O at 1.64–2.33 Å
   O: 1 to 3 V at 1.64–2.33 Å, 0 to 2 Ti at 1.71–2.28 Å

b) P1, 138.5 Å³ per formula unit, relative energy 0.6 kcal/mol; a = 3.727 Å, b = 6.361 Å, c = 6.392 Å, α = 106.5 °, β = 90.0 °, γ = 106.8 °
   Ti: 6 O at 1.71–2.28 Å
   V: 6 O at 1.64–2.33 Å
   O: 1 to 3 V at 1.64–2.33 Å, 0 to 2 Ti at 1.71–2.28 Å

c) Cc, 138.4 Å³ per formula unit, relative energy 0.0 kcal/mol; a = 14.791 Å, b = 3.733 Å, c = 12.160 Å, β = 124.5 °
   Ti: 6 O at 1.71–2.28 Å
   V: 6 O at 1.64–2.33 Å
   O: 1 to 3 V at 1.64–2.33 Å, 0 to 2 Ti at 1.71–2.28 Å